Mixtures of solids and their lowest-energy products at 0 K (computed, from a machine-learned potential)

5 Ag2S + 3 SiS2 -> Ag10Si3S11   -27 ± 13 kcal/mol
CoCl2 + TlCl -> TlCoCl3   -3 ± 0.8 kcal/mol
7 PdSe2 + 7 Hf -> HfPd5 + 6 HfSe2 + 2 PdSe   -609 ± 20 kcal/mol

---

Reactions of solids, 0 K

3 Ag2S + Nd2Se3 → 3 Ag2Se + Nd2S3   -33 ± 10 kcal/mol
2 CsI + BeBr2 → 2 CsBr + BeI2   10 ± 1.2 kcal/mol

---

Mixtures of solids and their lowest-energy products at 0 K

Ag2S + BeS: no products of lower energy found

CoI2 + Mn -> Co + MnI2
Formation energies (eV): CoI2 -0.904; Mn 0.000; Co 0.000; MnI2 -2.698.
ΔE = 1×(0.000) + 1×(-2.698) − 1×(-0.904) − 1×(0.000) ≈ -1.79 ± 0.08 eV

---

Reactions of solids, 0 K

Ag2S + CaI2 ⟶ 2 AgI + CaS
Formation energies (kcal/mol): Ag2S -7.1; CaI2 -128.4; AgI -14.9; CaS -113.6.
ΔE = 2×(-14.9) + 1×(-113.6) − 1×(-7.1) − 1×(-128.4) ≈ -8 ± 3 kcal/mol

CaTe + CdSe ⟶ CaSe + CdTe
Formation energies (kcal/mol): CaTe -87.4; CdSe -34.7; CaSe -106.7; CdTe -24.5.
ΔE = 1×(-106.7) + 1×(-24.5) − 1×(-87.4) − 1×(-34.7) ≈ -9 ± 3 kcal/mol

3 SrTe + 2 YCl3 ⟶ 3 SrCl2 + Y2Te3
Formation energies (kcal/mol): SrTe -93.2; YCl3 -243.3; SrCl2 -200.2; Y2Te3 -194.0.
ΔE = 3×(-200.2) + 1×(-194.0) − 3×(-93.2) − 2×(-243.3) ≈ -28 ± 10 kcal/mol

3 MgCl2 + Zn3N2 ⟶ Mg3N2 + 3 ZnCl2
Formation energies (kcal/mol): MgCl2 -153.8; Zn3N2 -5.5; Mg3N2 -104.6; ZnCl2 -100.4.
ΔE = 1×(-104.6) + 3×(-100.4) − 3×(-153.8) − 1×(-5.5) ≈ 61 ± 11 kcal/mol

3 MgCl2 + 2 GaF3 ⟶ 3 MgF2 + 2 GaCl3
Formation energies (kcal/mol): MgCl2 -153.8; GaF3 -271.3; MgF2 -269.4; GaCl3 -124.8.
ΔE = 3×(-269.4) + 2×(-124.8) − 3×(-153.8) − 2×(-271.3) ≈ -54 ± 3 kcal/mol

Sr3N2 + 2 NdI3 ⟶ 3 SrI2 + 2 NdN
Formation energies (kcal/mol): Sr3N2 -68.3; NdI3 -141.9; SrI2 -135.7; NdN -72.8.
ΔE = 3×(-135.7) + 2×(-72.8) − 1×(-68.3) − 2×(-141.9) ≈ -201 ± 10 kcal/mol

3 CaI2 + 2 YF3 ⟶ 3 CaF2 + 2 YI3
Formation energies (kcal/mol): CaI2 -128.4; YF3 -414.5; CaF2 -294.6; YI3 -150.9.
ΔE = 3×(-294.6) + 2×(-150.9) − 3×(-128.4) − 2×(-414.5) ≈ 29 ± 3 kcal/mol

Cs2O + ZnS ⟶ Cs2S + ZnO
Formation energies (kcal/mol): Cs2O -81; ZnS -48; Cs2S -86; ZnO -84.
ΔE = 1×(-86) + 1×(-84) − 1×(-81) − 1×(-48) = -41 ± 3 kcal/mol